## Relaxed crystal structure (calculated, machine-learned potential, ±3 kJ/mol per atom)

PtN4Cl5O
Space group P2_1/c (No. 14), 44 atoms in the conventional cell
Cell: a = 12.101 Å, b = 6.819 Å, c = 11.574 Å, β = 97.70 °
Pt ×4 at 0.2175 0.7910 0.4162; neighbours 2 N at 1.87–1.90 Å, 3 Cl at 2.28–2.36 Å
N ×4 at 0.1550 0.9066 0.5392; neighbours 1 Cl at 1.65 Å, 1 Pt at 1.87 Å
N ×4 at 0.2400 0.5159 0.4243; neighbours 1 Cl at 1.67 Å, 1 Pt at 1.90 Å
N ×4 at 0.0986 0.3878 0.4595; neighbours 1 O at 1.10 Å
N ×4 at 0.4748 0.3018 0.2506
Cl ×4 at 0.0331 0.7133 0.3355; neighbours 1 Pt at 2.36 Å
Cl ×4 at 0.2375 0.9852 0.2577; neighbours 1 Pt at 2.30 Å
Cl ×4 at 0.3979 0.8589 0.4896; neighbours 1 Pt at 2.28 Å
Cl ×4 at 0.2294 0.0151 0.6513; neighbours 1 N at 1.65 Å
Cl ×4 at 0.3507 0.1021 0.9921; neighbours 1 N at 1.67 Å
O ×4 at 0.0824 0.2489 0.4113; neighbours 1 N at 1.10 Å
Volume 236.6 Å³ per formula unit, formation energy 873 kJ/mol